Relaxed crystal structure (calculated, from a machine-learned potential, ±0.05 eV/atom)

FeVH2P2O10
Space group P-1 (No. 2), 16 atoms in the conventional cell
Cell: a = 5.000 Å, b = 5.075 Å, c = 7.176 Å, α = 69.87 °, β = 71.06 °, γ = 89.65 °
V ×1; neighbours 6 O at 1.82–1.89 Å
Fe ×1; neighbours 6 O at 1.94–2.04 Å
P ×2; neighbours 4 O at 1.51–1.56 Å
H ×2; neighbours 1 O at 0.99 Å
O ×2; neighbours 1 H at 0.99 Å, 1 V at 1.89 Å, 1 Fe at 2.04 Å
O ×2; neighbours 1 P at 1.56 Å, 1 V at 1.82 Å
O ×2; neighbours 1 P at 1.54 Å, 1 V at 1.85 Å
O ×2; neighbours 1 P at 1.51 Å, 1 Fe at 2.02 Å
O ×2; neighbours 1 P at 1.51 Å, 1 Fe at 1.94 Å
Volume 160.6 Å³ per formula unit, formation energy -2.043 eV/atom